Mg6CeB polymorphs (computed, ±5 kJ/mol)

1) Amm2, 177.2 Å³ per formula unit, relative energy 0.0 kJ/mol; a = 4.331 Å, b = 8.080 Å, c = 10.128 Å
   Ce (0.000, 0.000, 0.882): 2 B at 2.63 Å, 12 Mg at 3.10–4.10 Å, 2 Ce at 4.33 Å
   Mg (0.000, 0.184, 0.610): 9 Mg at 2.97–3.48 Å, 2 Ce at 3.13–3.44 Å
   Mg (0.000, 0.000, 0.312): 10 Mg at 2.89–3.36 Å, 2 Ce at 4.10 Å
   Mg (0.500, 0.225, 0.369): 1 B at 2.60 Å, 8 Mg at 2.89–3.48 Å, 2 Ce at 3.10 Å
   Mg (0.500, 0.000, 0.112): 10 Mg at 2.96–3.35 Å, 2 Ce at 3.18 Å
   B (0.500, 0.000, 0.736): 2 Mg at 2.60 Å, 2 Ce at 2.63 Å

2) Amm2, 177.4 Å³ per formula unit, relative energy 31.2 kJ/mol; a = 4.604 Å, b = 5.726 Å, c = 13.460 Å
   Ce (0.000, 0.000, 0.197): 2 B at 3.12 Å, 14 Mg at 3.16–3.87 Å, 2 Ce at 4.60 Å
   Mg (0.000, 0.252, 0.446): 1 B at 2.58 Å, 8 Mg at 2.84–3.45 Å, 2 Ce at 3.65–3.67 Å
   Mg (0.500, 0.739, 0.081): 2 B at 2.70 Å, 6 Mg at 2.74–3.29 Å, 2 Ce at 3.16 Å
   Mg (0.500, 0.000, 0.359): 8 Mg at 2.96–3.29 Å, 2 Ce at 3.17 Å
   Mg (0.500, 0.500, 0.287): 8 Mg at 3.02–3.45 Å, 4 Ce at 3.87 Å
   B (0.000, 0.500, 0.105): 6 Mg at 2.58–2.70 Å, 2 Ce at 3.12 Å


Mg6CeBO8 polymorphs (±2 kcal/mol)

1) P1, 189.2 Å³ per formula unit, energy above the lowest 46.8 kcal/mol
   Ce: 6 O at 2.24–3.21 Å
   Mg: 4 to 6 O at 1.98–2.32 Å
   B: 2 O at 1.42 Å
   O: 2 to 6 Mg at 1.98–2.32 Å, 0 to 2 Ce at 2.24–3.21 Å, 0 to 1 B at 1.42 Å
2) P1, 172.8 Å³ per formula unit, energy above the lowest 0.0 kcal/mol
   Ce: 6 O at 2.28–2.81 Å, 1 B at 2.69 Å
   Mg: 5 to 6 O at 1.99–2.31 Å
   B: 2 O at 1.39–1.42 Å, 1 Ce at 2.69 Å
   O: 1 to 6 Mg at 1.99–2.31 Å, 0 to 2 Ce at 2.28–2.81 Å, 0 to 1 B at 1.39–1.42 Å